MgNd2Ti2S2O5 polymorphs (calculated, from a machine-learned potential, ±8 kJ/mol)

1) I-4m2, 206.8 Å³ per formula unit, relative energy 83.6 kJ/mol
   Nd: 4 O at 2.28 Å, 4 S at 3.17 Å
   Mg: 4 S at 2.47 Å
   Ti: 5 O at 1.81–2.08 Å
   S: 2 Mg at 2.47 Å, 4 Nd at 3.17 Å
   O: 2 Ti at 1.81–2.08 Å, 0 to 2 Nd at 2.28 Å

2) Immm, 178.0 Å³ per formula unit, relative energy 0.0 kJ/mol
   Nd: 4 O at 2.48–2.61 Å, 5 S at 2.93 Å
   Mg: 4 O at 2.01–2.03 Å
   Ti: 5 O at 1.97–2.03 Å, 1 S at 2.57 Å
   S: 1 Ti at 2.57 Å, 5 Nd at 2.93 Å
   O: 2 Ti at 1.97–2.03 Å, 0 to 2 Nd at 2.48–2.61 Å, 0 to 2 Mg at 2.01–2.03 Å

3) P4mm, 205.1 Å³ per formula unit, relative energy 94.2 kJ/mol
   Nd: 0 to 4 O at 2.37 Å, 4 to 5 S at 2.69–2.98 Å
   Mg: 4 O at 1.99 Å, 1 S at 2.60 Å
   Ti: 5 O at 1.76–2.05 Å, 0 to 1 S at 3.20 Å
   S: 0 to 1 Mg at 2.60 Å, 4 to 5 Nd at 2.69–2.98 Å, 0 to 1 Ti at 3.20 Å
   O: 2 Ti at 1.76–2.05 Å, 0 to 2 Nd at 2.37 Å, 0 to 2 Mg at 1.99 Å